## Crystal structures of ZnW2O5 (computed, ±5 kJ/mol)

1) Pmmn, 148.3 Å³ per formula unit, energy above the lowest 198.7 kJ/mol; a = 3.812 Å, b = 11.394 Å, c = 6.830 Å; origin choice 2
   Zn (0.250, 0.750, 0.870): no near neighbours
   W (0.750, 0.587, 0.372): 5 O at 1.68–2.06 Å
   O (0.250, 0.250, 0.608): 2 W at 1.87 Å
   O (0.250, 0.565, 0.464): 3 W at 2.02–2.06 Å
   O (0.750, 0.944, 0.131): 1 W at 1.68 Å

2) Cmcm, 109.3 Å³ per formula unit, energy above the lowest 0.0 kJ/mol; a = 3.627 Å, b = 11.472 Å, c = 10.505 Å
   Zn (0.000, 0.409, 0.750): 4 O at 1.99 Å
   W (0.500, 0.188, 0.631): 5 O at 1.74–2.44 Å, 1 W at 2.49 Å
   O (0.000, 0.162, 0.250): 2 Zn at 1.99 Å, 2 W at 2.13 Å
   O (0.500, 0.261, 0.087): 3 W at 1.96–2.44 Å
   O (0.500, 0.036, 0.620): 1 W at 1.74 Å, 1 Zn at 2.00 Å

## Crystal structures of ZnWO3 (±7 meV/atom)

A) Pnma, 52.9 Å³ per formula unit, energy above the lowest 0 meV/atom; a = 5.250 Å, b = 7.693 Å, c = 5.242 Å
   Zn (0.519, 0.250, 0.517): 4 O at 2.01–2.05 Å
   W (0.500, 0.000, 0.000): 6 O at 1.99–2.09 Å
   O (0.102, 0.750, 0.384): 2 Zn at 2.03–2.05 Å, 2 W at 2.09 Å
   O (0.826, 0.435, 0.171): 2 W at 1.99–2.02 Å, 1 Zn at 2.01 Å

B) Amm2, 59.3 Å³ per formula unit, energy above the lowest 237 meV/atom; a = 3.918 Å, b = 5.425 Å, c = 5.580 Å
   Zn (0.000, 0.000, 0.465): 1 O at 2.23 Å
   W (0.500, 0.000, 0.052): 6 O at 1.94–1.96 Å
   O (0.000, 0.000, 0.065): 2 W at 1.96 Å, 1 Zn at 2.23 Å
   O (0.500, 0.757, 0.311): 2 W at 1.94–1.96 Å

## Crystal structures of MgZn2CoWO6 (±1.7 kcal/mol)

1) P1, 127.4 Å³ per formula unit, relative energy 20.3 kcal/mol; a = 5.319 Å, b = 5.428 Å, c = 5.476 Å, α = 77.4 °, β = 66.3 °, γ = 61.7 °
   Mg: 5 O at 1.94–2.10 Å
   Zn: 3 to 4 O at 1.93–2.11 Å, 0 to 1 Co at 2.37 Å
   Co: 4 O at 1.96–2.16 Å, 1 Zn at 2.37 Å
   W: 6 O at 1.86–2.11 Å
   O: 1 W at 1.86–2.11 Å, 1 to 2 Zn at 1.93–2.11 Å, 0 to 1 Co at 1.96–2.16 Å, 0 to 1 Mg at 1.94–2.10 Å

2) P1, 120.8 Å³ per formula unit, relative energy 0.0 kcal/mol; a = 5.068 Å, b = 5.082 Å, c = 5.815 Å, α = 89.5 °, β = 65.7 °, γ = 64.7 °
   Mg: 5 O at 1.94–2.32 Å
   Zn: 4 to 5 O at 1.93–2.13 Å
   Co: 3 O at 1.90–2.05 Å, 1 W at 2.46 Å
   W: 6 O at 1.94–2.10 Å, 1 Co at 2.46 Å
   O: 1 W at 1.94–2.10 Å, 0 to 1 Mg at 1.94–2.32 Å, 1 to 2 Zn at 1.93–2.13 Å, 0 to 1 Co at 1.90–2.05 Å

## Crystal structures of Zn2CuWO6 (±6 kJ/mol)

1) Pc, 105.1 Å³ per formula unit, relative energy 14.0 kJ/mol; a = 4.953 Å, b = 5.101 Å, c = 9.677 Å, β = 120.7 °
   Zn: 4 to 5 O at 1.96–2.16 Å
   Cu: 4 O at 1.86–2.10 Å
   W: 6 O at 1.87–2.06 Å
   O: 1 to 2 Zn at 1.96–2.16 Å, 0 to 1 Cu at 1.86–2.10 Å, 1 W at 1.87–2.06 Å

2) P1, 107.9 Å³ per formula unit, relative energy 0.0 kJ/mol; a = 4.954 Å, b = 5.284 Å, c = 5.334 Å, α = 63.6 °, β = 89.9 °, γ = 63.0 °
   Zn: 4 to 5 O at 1.94–2.23 Å
   Cu: 5 O at 1.91–2.40 Å
   W: 6 O at 1.83–2.08 Å
   O: 1 W at 1.83–2.08 Å, 0 to 1 Cu at 1.91–2.40 Å, 1 to 2 Zn at 1.94–2.23 Å

## Crystal structures of Xe (±0.6 kJ/mol)

A) Fm-3m, 58.4 Å³ per formula unit, relative energy 0.0 kJ/mol
B) Fmmm, 63.5 Å³ per formula unit, relative energy 2.0 kJ/mol
C) Im-3m, 59.3 Å³ per formula unit, relative energy 0.6 kJ/mol
D) Cm, 57.9 Å³ per formula unit, relative energy 0.0 kJ/mol

## Crystal structures of XeAsNSF10 (±7 meV/atom)

1) C2/c, 207.1 Å³ per formula unit, energy above the lowest 0 meV/atom
   As: 6 F at 1.71–1.76 Å
   S: 4 F at 1.52–1.58 Å, 1 N at 1.55 Å
   Xe: 1 N at 2.07 Å
   N: 1 S at 1.55 Å, 1 Xe at 2.07 Å
   F: 0 to 1 S at 1.52–1.58 Å, 0 to 1 As at 1.71–1.76 Å
2) Pbca, 218.4 Å³ per formula unit, energy above the lowest 13 meV/atom
   As: 6 F at 1.72 Å
   S: 1 N at 1.41 Å, 3 F at 1.50 Å
   Xe: 1 F at 1.94 Å, 1 N at 2.24 Å
   N: 1 S at 1.41 Å, 1 Xe at 2.24 Å
   F: 0 to 1 S at 1.50 Å, 0 to 1 As at 1.72 Å, 0 to 1 Xe at 1.94 Å